# Relaxed crystal structures (computed, ±0.05 eV/atom)

### NbIr
Space group Pmma (No. 51), 12 atoms in the conventional cell
Cell: a = 13.695 Å, b = 2.846 Å, c = 4.820 Å
Nb ×2 at 0.7500 0.0000 0.5445; neighbours 8 Ir at 2.76–2.84 Å, 10 Nb at 2.85–4.06 Å
Nb ×4 at 0.0845 0.0000 0.8290; neighbours 8 Ir at 2.75–2.81 Å, 10 Nb at 2.84–4.06 Å
Ir ×2 at 0.7500 0.5000 0.0355; neighbours 8 Nb at 2.75–2.84 Å, 4 Ir at 2.85–2.88 Å
Ir ×4 at 0.0828 0.5000 0.3272; neighbours 8 Nb at 2.77–2.81 Å, 4 Ir at 2.81–2.88 Å
Volume 31.3 Å³ per formula unit, formation energy -0.533 eV/atom

---

### Nb3Ir
Space group Pm-3n (No. 223), 8 atoms in the conventional cell
Cell: a = 5.125 Å
Nb ×6 at 0.5000 0.2500 0.0000; neighbours 10 Nb at 2.56–3.14 Å, 4 Ir at 2.87 Å
Ir ×2 at 0.5000 0.5000 0.5000; neighbours 12 Nb at 2.87 Å
Volume 67.3 Å³ per formula unit, formation energy -0.447 eV/atom
Same arrangement of atoms: Zr3Hg, V3Cd, Ti3Hg, Nb3Sn

---

### NbIr3
Space group Pm-3m (No. 221), 4 atoms in the conventional cell
Cell: a = 3.881 Å
Nb ×1 at 0.5000 0.5000 0.5000; neighbours 12 Ir at 2.74 Å, 6 Nb at 3.88 Å
Ir ×3 at 0.0000 0.0000 0.5000; neighbours 4 Nb at 2.74 Å, 8 Ir at 2.74 Å
Volume 58.4 Å³ per formula unit, formation energy -0.626 eV/atom
Same arrangement of atoms: LuMn3, CsAc3, Be3Mn, LuGa3

---

### NbIr3
Space group P6_3/mmc (No. 194), 8 atoms in the conventional cell
Cell: a = 5.519 Å, c = 4.433 Å
Nb ×2 at 0.3333 0.6667 0.7500; neighbours 12 Ir at 2.74–2.76 Å, 6 Nb at 3.88 Å
Ir ×6 at 0.1641 0.3282 0.2500; neighbours 8 Ir at 2.72–2.80 Å, 4 Nb at 2.74–2.76 Å
Volume 58.5 Å³ per formula unit, formation energy -0.639 eV/atom
Same arrangement of atoms: DyCd3, PrDy3, AcPr3

---

### Ir3Nb17S40
Space group C2/m (No. 12), 120 atoms in the conventional cell
Cell: a = 36.665 Å, b = 3.383 Å, c = 23.396 Å, β = 128.46 °
Nb ×4 at 0.4077 0.0000 0.4061; neighbours 6 S at 2.38–2.59 Å
Nb ×2 at 0.5000 0.5000 0.5000; neighbours 6 S at 2.50–2.53 Å
Nb ×4 at 0.6959 0.5000 0.9465; neighbours 6 S at 2.41–2.51 Å
Nb ×4 at 0.7906 0.0000 0.7914; neighbours 6 S at 2.33–2.64 Å
Nb ×4 at 0.4954 0.5000 0.2458; neighbours 6 S at 2.42–2.53 Å
Nb ×4 at 0.9097 0.5000 0.9105; neighbours 6 S at 2.37–2.57 Å
Nb ×4 at 0.4001 0.0000 0.1498; neighbours 6 S at 2.48 Å
Nb ×4 at 0.7039 0.5000 0.4535; neighbours 6 S at 2.44–2.53 Å
Nb ×4 at 0.6045 0.0000 0.3552; neighbours 6 S at 2.39–2.51 Å
Ir ×4 at 0.7084 0.5000 0.7072; neighbours 6 S at 2.37–2.41 Å
Ir ×2 at 0.0000 0.0000 0.0000; neighbours 6 S at 2.41–2.43 Å
S ×4 at 0.6657 0.0000 0.9835; neighbours 3 Nb at 2.45–2.49 Å
S ×4 at 0.3292 0.0000 0.2754; neighbours 2 Ir at 2.37 Å, 1 Nb at 2.59 Å
S ×4 at 0.2665 0.0000 0.0787; neighbours 3 Nb at 2.47–2.51 Å
S ×4 at 0.4332 0.5000 0.3640; neighbours 3 Nb at 2.42–2.53 Å
S ×4 at 0.3667 0.5000 0.1834; neighbours 3 Nb at 2.41–2.49 Å
S ×4 at 0.5332 0.0000 0.4653; neighbours 3 Nb at 2.38–2.50 Å
S ×4 at 0.4656 0.0000 0.2828; neighbours 3 Nb at 2.45–2.48 Å
S ×4 at 0.6379 0.5000 0.5825; neighbours 1 Ir at 2.41 Å, 2 Nb at 2.51 Å
S ×4 at 0.5663 0.5000 0.3794; neighbours 3 Nb at 2.48–2.53 Å
S ×4 at 0.7329 0.0000 0.6654; neighbours 1 Nb at 2.33 Å, 2 Ir at 2.39 Å
S ×4 at 0.6674 0.0000 0.4834; neighbours 3 Nb at 2.39–2.51 Å
S ×4 at 0.8347 0.5000 0.7774; neighbours 3 Nb at 2.50–2.57 Å
S ×4 at 0.7668 0.5000 0.5851; neighbours 3 Nb at 2.44 Å
S ×4 at 0.7666 0.5000 0.8362; neighbours 1 Ir at 2.38 Å, 2 Nb at 2.42 Å
S ×4 at 0.4333 0.5000 0.1157; neighbours 3 Nb at 2.42–2.49 Å
S ×4 at 0.4369 0.5000 0.8692; neighbours 1 Ir at 2.43 Å, 2 Nb at 2.45 Å
S ×4 at 0.3651 0.5000 0.6811; neighbours 3 Nb at 2.45–2.53 Å
S ×4 at 0.8682 0.0000 0.9275; neighbours 3 Nb at 2.47–2.64 Å
S ×4 at 0.5342 0.0000 0.2229; neighbours 3 Nb at 2.47–2.51 Å
S ×4 at 0.5280 0.0000 0.9626; neighbours 1 Nb at 2.37 Å, 2 Ir at 2.41 Å
Volume 1136.3 Å³ per formula unit, formation energy -1.020 eV/atom

---

### IrNb15S32
Space group P1 (No. 1), 48 atoms in the conventional cell
Cell: a = 8.885 Å, b = 8.895 Å, c = 13.044 Å, α = 106.51 °, β = 106.76 °, γ = 98.66 °
Nb ×1 at 0.0223 0.0124 0.9976; neighbours 6 S at 2.37–2.56 Å
Nb ×1 at 0.2511 0.7337 0.0013; neighbours 6 S at 2.40–2.56 Å
Nb ×1 at 0.9863 0.4762 0.4996; neighbours 6 S at 2.34–2.57 Å
Nb ×1 at 0.1283 0.3729 0.0007; neighbours 6 S at 2.47–2.50 Å
Nb ×1 at 0.2360 0.2263 0.5007; neighbours 6 S at 2.38–2.59 Å
Nb ×1 at 0.4987 0.5013 0.9996; neighbours 6 S at 2.46–2.51 Å
Nb ×1 at 0.3749 0.1391 0.9994; neighbours 6 S at 2.41–2.56 Å
Nb ×1 at 0.7279 0.2417 0.0014; neighbours 6 S at 2.39–2.58 Å
Nb ×1 at 0.5243 0.0083 0.5013; neighbours 6 S at 2.34–2.58 Å
Nb ×1 at 0.6051 0.8614 0.0028; neighbours 6 S at 2.38–2.55 Å
Nb ×1 at 0.3767 0.6140 0.4986; neighbours 6 S at 2.43–2.50 Å
Nb ×1 at 0.7738 0.7662 0.5005; neighbours 6 S at 2.38–2.60 Å
Nb ×1 at 0.6039 0.3927 0.4999; neighbours 6 S at 2.40–2.59 Å
Nb ×1 at 0.8965 0.6293 0.9985; neighbours 6 S at 2.40–2.58 Å
Nb ×1 at 0.8857 0.1149 0.4999; neighbours 6 S at 2.42–2.58 Å
Ir ×1 at 0.1068 0.8935 0.5004; neighbours 6 S at 2.39 Å
S ×1 at 0.0183 0.5109 0.8636; neighbours 3 Nb at 2.40–2.50 Å
S ×1 at 0.1100 0.3563 0.6348; neighbours 3 Nb at 2.40–2.49 Å
S ×1 at 0.2671 0.2691 0.8662; neighbours 3 Nb at 2.41–2.48 Å
S ×1 at 0.0077 0.0120 0.3593; neighbours 1 Ir at 2.39 Å, 2 Nb at 2.41 Å
S ×1 at 0.1122 0.8594 0.1310; neighbours 3 Nb at 2.40–2.53 Å
S ×1 at 0.1498 0.8913 0.8705; neighbours 3 Nb at 2.37–2.56 Å
S ×1 at 0.3536 0.0944 0.6271; neighbours 2 Nb at 2.38–2.58 Å, 1 Ir at 2.40 Å
S ×1 at 0.2144 0.7345 0.6110; neighbours 1 Ir at 2.40 Å, 2 Nb at 2.48–2.55 Å
S ×1 at 0.5133 0.0120 0.8684; neighbours 3 Nb at 2.39–2.52 Å
S ×1 at 0.2634 0.7847 0.3887; neighbours 1 Ir at 2.40 Å, 2 Nb at 2.50–2.54 Å
S ×1 at 0.6092 0.8524 0.6253; neighbours 3 Nb at 2.45–2.53 Å
S ×1 at 0.3602 0.6048 0.1348; neighbours 3 Nb at 2.40–2.48 Å
S ×1 at 0.3885 0.6354 0.8636; neighbours 3 Nb at 2.41–2.48 Å
S ×1 at 0.1429 0.3883 0.3733; neighbours 3 Nb at 2.44–2.54 Å
S ×1 at 0.7737 0.7744 0.8782; neighbours 3 Nb at 2.43–2.55 Å
S ×1 at 0.2378 0.2387 0.1375; neighbours 3 Nb at 2.41–2.49 Å
S ×1 at 0.5198 0.5303 0.3677; neighbours 3 Nb at 2.40–2.60 Å
S ×1 at 0.4701 0.4801 0.6341; neighbours 3 Nb at 2.41–2.59 Å
S ×1 at 0.6477 0.3947 0.8735; neighbours 3 Nb at 2.46–2.55 Å
S ×1 at 0.8551 0.6046 0.6289; neighbours 3 Nb at 2.44–2.52 Å
S ×1 at 0.6085 0.3628 0.1368; neighbours 3 Nb at 2.40–2.51 Å
S ×1 at 0.3945 0.1434 0.3721; neighbours 3 Nb at 2.45–2.51 Å
S ×1 at 0.7591 0.2683 0.3710; neighbours 3 Nb at 2.34–2.59 Å
S ×1 at 0.7305 0.2379 0.6279; neighbours 3 Nb at 2.34–2.58 Å
S ×1 at 0.4769 0.9814 0.1301; neighbours 3 Nb at 2.38–2.56 Å
S ×1 at 0.8527 0.0987 0.1222; neighbours 3 Nb at 2.43–2.56 Å
S ×1 at 0.8915 0.1442 0.8719; neighbours 3 Nb at 2.41–2.58 Å
S ×1 at 0.6423 0.8894 0.3643; neighbours 3 Nb at 2.40–2.51 Å
S ×1 at 0.9889 0.9924 0.6415; neighbours 1 Ir at 2.39 Å, 2 Nb at 2.41–2.43 Å
S ×1 at 0.7347 0.7283 0.1279; neighbours 3 Nb at 2.41–2.58 Å
S ×1 at 0.9053 0.6477 0.3742; neighbours 2 Nb at 2.38–2.57 Å, 1 Ir at 2.40 Å
S ×1 at 0.9779 0.4771 0.1261; neighbours 3 Nb at 2.45–2.56 Å
Volume 915.4 Å³ per formula unit, formation energy -1.075 eV/atom

---

### IrNbS4
Space group Cm (No. 8), 12 atoms in the conventional cell
Cell: a = 12.589 Å, b = 3.452 Å, c = 5.621 Å, β = 112.38 °
Nb ×2 at 0.5051 0.5000 0.9503; neighbours 6 S at 2.33–2.57 Å
Ir ×2 at 0.9957 0.5000 0.5334; neighbours 6 S at 2.37–2.41 Å
S ×2 at 0.8626 0.0000 0.5379; neighbours 1 Nb at 2.33 Å, 2 Ir at 2.41 Å
S ×2 at 0.6411 0.0000 0.9562; neighbours 1 Ir at 2.38 Å, 2 Nb at 2.42 Å
S ×2 at 0.6047 0.5000 0.4442; neighbours 2 Ir at 2.37 Å, 1 Nb at 2.57 Å
S ×2 at 0.8908 0.5000 0.0780; neighbours 1 Ir at 2.39 Å, 2 Nb at 2.52 Å
Volume 112.9 Å³ per formula unit, formation energy -0.821 eV/atom

---

### IrNb3S8
Space group C2/c (No. 15), 48 atoms in the conventional cell
Cell: a = 11.516 Å, b = 6.694 Å, c = 13.026 Å, β = 115.93 °
Nb ×8 at 0.2639 0.1059 0.7489; neighbours 6 S at 2.38–2.57 Å
Nb ×4 at 0.5000 0.3585 0.7500; neighbours 6 S at 2.43–2.51 Å
Ir ×4 at 0.0000 0.5843 0.2500; neighbours 6 S at 2.40 Å
S ×8 at 0.3470 0.1342 0.6084; neighbours 1 Ir at 2.41 Å, 2 Nb at 2.42–2.43 Å
S ×8 at 0.6035 0.3627 0.6196; neighbours 3 Nb at 2.44–2.49 Å
S ×8 at 0.6342 0.3526 0.3616; neighbours 1 Ir at 2.40 Å, 2 Nb at 2.51–2.53 Å
S ×8 at 0.5975 0.1363 0.1224; neighbours 2 Nb at 2.38–2.57 Å, 1 Ir at 2.40 Å
Volume 225.8 Å³ per formula unit, formation energy -0.945 eV/atom